# Crystal structure (computed, machine-learned potential, ±0.04 eV per atom)

UO5
Space group P-1 (No. 2), 6 atoms in the conventional cell
Cell: a = 3.401 Å, b = 4.143 Å, c = 7.108 Å, α = 94.68 °, β = 95.91 °, γ = 90.34 °
U ×1; neighbours 6 O at 1.92–2.30 Å
O ×1; neighbours 2 U at 2.07 Å
O ×2; neighbours 1 O at 1.21 Å
O ×2; neighbours 2 U at 1.92–2.30 Å
Volume 99.3 Å³ per formula unit, formation energy -12.43 eV per formula unit

* * *

# Crystal structures (±1.2 kcal/mol per atom)

HoLuPd2
Space group Fm-3m (No. 225), 16 atoms in the conventional cell
Cell: a = 6.850 Å
Ho ×4 at 0.0000 0.0000 0.5000; neighbours 8 Pd at 2.97 Å, 6 Lu at 3.43 Å
Lu ×4 at 0.0000 0.0000 0.0000; neighbours 8 Pd at 2.97 Å, 6 Ho at 3.43 Å
Pd ×8 at 0.2500 0.7500 0.7500; neighbours 4 Ho at 2.97 Å, 4 Lu at 2.97 Å, 6 Pd at 3.43 Å
Volume 80.4 Å³ per formula unit, formation energy −87 kcal/mol
Same arrangement of atoms: TaCrRe2, TiTaFe2, CaPd2In, CoRhAl2

KBi2
Space group Fd-3m (No. 227), 24 atoms in the conventional cell, origin choice 2
Cell: a = 9.472 Å
K ×8 at 0.6250 0.6250 0.1250; neighbours 12 Bi at 3.93 Å, 4 K at 4.10 Å
Bi ×16 at 0.7500 0.0000 0.2500; neighbours 6 Bi at 3.35 Å, 6 K at 3.93 Å
Volume 106.2 Å³ per formula unit, formation energy −24 kcal/mol
Same arrangement of atoms: YAl2, Be2Cu, HoAl2, NaAg2

RbBrO4
Space group I4_1/a (No. 88), 24 atoms in the conventional cell, origin choice 2
Cell: a = 5.586 Å, c = 13.391 Å
Rb ×4 at 0.0000 0.7500 0.3750; neighbours 12 O at 2.91–3.69 Å
Br ×4 at 0.5000 0.2500 0.3750; neighbours 4 O at 1.61 Å
O ×16 at 0.5781 0.9739 0.6934; neighbours 1 Br at 1.61 Å, 3 Rb at 2.91–3.69 Å
Volume 104.5 Å³ per formula unit, formation energy −69 kcal/mol

Er5Ir4Si10
Space group P4/mbm (No. 127), 38 atoms in the conventional cell
Cell: a = 12.488 Å, c = 4.207 Å
Er ×2 at 0.5000 0.5000 0.0000; neighbours 12 Si at 2.86–3.24 Å, 4 Ir at 3.07 Å, 2 Er at 4.21 Å
Er ×4 at 0.6746 0.1746 0.5000; neighbours 8 Si at 2.84–3.01 Å, 4 Ir at 3.03 Å, 5 Er at 3.70–4.21 Å
Er ×4 at 0.8845 0.3845 0.5000; neighbours 10 Si at 3.15–3.22 Å, 4 Ir at 3.21 Å, 6 Er at 3.70–4.21 Å
Si ×4 at 0.5662 0.0662 0.0000; neighbours 1 Si at 2.34 Å, 2 Ir at 2.43 Å, 6 Er at 2.84–3.15 Å
Si ×8 at 0.6645 0.7008 0.0000; neighbours 2 Ir at 2.36–2.48 Å, 1 Si at 2.38 Å, 5 Er at 2.93–3.24 Å
Si ×8 at 0.6555 0.5032 0.5000; neighbours 2 Ir at 2.39 Å, 4 Er at 2.86–3.22 Å
Ir ×8 at 0.7451 0.5195 0.0000; neighbours 5 Si at 2.36–2.48 Å, 5 Er at 3.03–3.21 Å
Volume 328.0 Å³ per formula unit, formation energy −401 kcal/mol
Same arrangement of atoms: Tm5Ir4Si10, Ho5Os4Ge10, Sc5Co4Si10, Ho5Ir4Si10